Relaxed crystal structure (calculated, machine-learned potential, ±0.03 eV/atom)

BaEuSnNbO6
Space group I-4m2 (No. 119), 20 atoms in the conventional cell
Cell: a = 5.813 Å, c = 8.024 Å
Ba ×2 at 0.5000 0.0000 0.7500; neighbours 12 O at 2.87–2.91 Å
Eu ×2 at 0.0000 0.5000 0.7500; neighbours 12 O at 2.87–2.91 Å
Nb ×2 at 0.0000 0.0000 0.0000; neighbours 6 O at 1.96–2.08 Å
Sn ×2 at 0.5000 0.5000 0.0000; neighbours 6 O at 2.03–2.05 Å
O ×8 at 0.2468 0.7532 0.5000; neighbours 1 Sn at 2.03 Å, 1 Nb at 2.08 Å, 2 Eu at 2.87 Å, 2 Ba at 2.87 Å
O ×4 at 0.5000 0.5000 0.7448; neighbours 1 Nb at 1.96 Å, 1 Sn at 2.05 Å, 2 Eu at 2.91 Å, 2 Ba at 2.91 Å
Volume 135.6 Å³ per formula unit, formation energy -2.777 eV/atom

Relaxed crystal structures (±0.7 kcal/mol per atom)

### BaSrEuNbO6
Space group P222 (No. 16), 40 atoms in the conventional cell
Cell: a = 8.359 Å, b = 8.409 Å, c = 8.414 Å
Ba ×1 at 0.0000 0.0000 0.0000; neighbours 12 O at 2.85–3.13 Å
Ba ×1 at 0.5000 0.5000 0.5000; neighbours 12 O at 2.84–3.06 Å
Ba ×1 at 0.0000 0.0000 0.5000; neighbours 12 O at 2.73–3.42 Å
Ba ×1 at 0.5000 0.0000 0.0000; neighbours 12 O at 2.70–3.22 Å
Sr ×1 at 0.5000 0.5000 0.0000; neighbours 8 O at 2.60–2.83 Å
Sr ×1 at 0.5000 0.0000 0.5000; neighbours 12 O at 2.52–3.36 Å
Sr ×1 at 0.0000 0.5000 0.5000; neighbours 12 O at 2.58–3.35 Å
Sr ×1 at 0.0000 0.5000 0.0000; neighbours 12 O at 2.54–3.24 Å
Eu ×4 at 0.2504 0.2514 0.2509; neighbours 6 O at 2.26–2.29 Å
Nb ×4 at 0.7483 0.7456 0.7505; neighbours 6 O at 1.97–2.00 Å
O ×4 at 0.7148 0.7600 0.9836; neighbours 1 Nb at 1.99 Å, 1 Eu at 2.27 Å, 2 Ba at 2.70–3.13 Å, 2 Sr at 2.83–3.24 Å
O ×4 at 0.7816 0.9814 0.7399; neighbours 1 Nb at 2.00 Å, 1 Eu at 2.29 Å, 3 Ba at 2.73–3.22 Å, 1 Sr at 3.10 Å
O ×4 at 0.9826 0.7123 0.7860; neighbours 1 Nb at 2.00 Å, 1 Eu at 2.28 Å, 2 Sr at 2.54–3.00 Å, 2 Ba at 3.02–3.42 Å
O ×4 at 0.7889 0.7224 0.5177; neighbours 1 Nb at 2.00 Å, 1 Eu at 2.28 Å, 2 Sr at 2.58–3.36 Å, 2 Ba at 2.93–3.06 Å
O ×4 at 0.7055 0.5154 0.7689; neighbours 1 Nb at 1.97 Å, 1 Eu at 2.26 Å, 3 Sr at 2.60–3.35 Å, 1 Ba at 2.84 Å
O ×4 at 0.5177 0.7848 0.7076; neighbours 1 Nb at 1.99 Å, 1 Eu at 2.28 Å, 1 Sr at 2.52 Å, 2 Ba at 2.97–3.06 Å
Volume 147.8 Å³ per formula unit, formation energy -755 kcal/mol

### BaNdEuWO6
Space group P-1 (No. 2), 20 atoms in the conventional cell
Cell: a = 5.952 Å, b = 5.964 Å, c = 8.347 Å, α = 89.21 °, β = 89.79 °, γ = 89.48 °
Ba ×2 at 0.5215 0.5057 0.7508; neighbours 12 O at 2.68–3.58 Å
Nd ×1 at 0.5000 0.0000 0.0000; neighbours 6 O at 2.30–2.32 Å
Nd ×1 at 0.0000 0.5000 0.5000; neighbours 6 O at 2.29–2.33 Å
Eu ×2 at 0.0295 0.9888 0.7461; neighbours 8 O at 2.55–3.16 Å
W ×1 at 0.0000 0.5000 0.0000; neighbours 6 O at 1.96–1.99 Å
W ×1 at 0.5000 0.0000 0.5000; neighbours 6 O at 1.94–1.99 Å
O ×2 at 0.2041 0.2436 0.0507; neighbours 1 W at 1.99 Å, 1 Nd at 2.31 Å, 2 Eu at 2.59–3.16 Å, 2 Ba at 2.79–3.49 Å
O ×2 at 0.7071 0.2572 0.4737; neighbours 1 W at 1.99 Å, 1 Nd at 2.29 Å, 2 Ba at 2.70–2.97 Å, 1 Eu at 2.83 Å
O ×2 at 0.7459 0.2910 0.0362; neighbours 1 W at 1.99 Å, 1 Nd at 2.30 Å, 2 Ba at 2.68–3.00 Å, 1 Eu at 2.79 Å
O ×2 at 0.2351 0.1959 0.4514; neighbours 1 W at 1.99 Å, 1 Nd at 2.32 Å, 2 Eu at 2.55–3.00 Å, 2 Ba at 2.84–3.58 Å
O ×2 at 0.0119 0.4153 0.7736; neighbours 1 W at 1.96 Å, 1 Nd at 2.33 Å, 1 Eu at 2.56 Å, 2 Ba at 2.97–3.09 Å
O ×2 at 0.4632 0.0622 0.7264; neighbours 1 W at 1.94 Å, 1 Nd at 2.32 Å, 1 Eu at 2.63 Å, 2 Ba at 2.68–3.34 Å
Volume 148.1 Å³ per formula unit, formation energy -701 kcal/mol

### BaNiEu2O5
Space group Immm (No. 71), 18 atoms in the conventional cell
Cell: a = 3.791 Å, b = 5.805 Å, c = 11.426 Å
Ba ×2 at 0.5000 0.0000 0.0000; neighbours 10 O at 2.90–2.94 Å
Eu ×4 at 0.0000 0.0000 0.2974; neighbours 7 O at 2.29–2.44 Å
Ni ×2 at 0.0000 0.5000 0.0000; neighbours 6 O at 1.90–2.18 Å
O ×2 at 0.5000 0.5000 0.0000; neighbours 2 Ni at 1.90 Å, 2 Eu at 2.32 Å, 2 Ba at 2.90 Å
O ×8 at 0.5000 0.2411 0.3539; neighbours 1 Ni at 2.18 Å, 3 Eu at 2.29–2.44 Å, 2 Ba at 2.94 Å
Volume 125.7 Å³ per formula unit, formation energy -594 kcal/mol